## LiMnH8P3O13 polymorphs (computed, machine-learned potential, ±17 kJ/mol)

A) P-1, 247.1 Å³ per formula unit, energy above the lowest 0.0 kJ/mol
   Li: 6 O at 1.98–2.21 Å
   Mn: 7 O at 2.12–2.38 Å
   P: 4 O at 1.47–1.61 Å
   H: 1 O at 0.96–0.99 Å
   O: 0 to 2 P at 1.47–1.61 Å, 0 to 1 Mn at 2.12–2.38 Å, 0 to 2 H at 0.96–0.99 Å, 0 to 1 Li at 1.98–2.21 Å
B) P-1, 257.3 Å³ per formula unit, energy above the lowest 25.9 kJ/mol
   Li: 4 O at 1.96–2.21 Å
   Mn: 6 O at 2.06–2.29 Å
   P: 4 O at 1.47–1.63 Å
   H: 1 O at 0.97–0.99 Å
   O: 0 to 2 P at 1.47–1.63 Å, 0 to 1 Li at 1.96–2.21 Å, 0 to 2 H at 0.97–0.99 Å, 0 to 1 Mn at 2.06–2.29 Å


## LiMnHP2O7 polymorphs (±7 meV/atom)

1) P-1, 130.2 Å³ per formula unit, energy above the lowest 29 meV/atom; a = 6.337 Å, b = 8.889 Å, c = 9.865 Å, α = 95.7 °, β = 104.0 °, γ = 101.8 °
   Li: 5 O at 1.88–2.23 Å
   Mn: 4 to 5 O at 2.04–2.28 Å
   P: 4 O at 1.48–1.61 Å
   H: 1 O at 0.99 Å
   O: 0 to 1 H at 0.99 Å, 1 to 2 P at 1.48–1.61 Å, 0 to 2 Li at 1.88–2.23 Å, 0 to 2 Mn at 2.04–2.28 Å
2) P2_1/c, 128.0 Å³ per formula unit, energy above the lowest 15 meV/atom; a = 5.090 Å, b = 12.728 Å, c = 8.736 Å, β = 115.2 °
   Li: 4 O at 1.98–2.16 Å
   Mn: 6 O at 2.06–2.29 Å
   P: 4 O at 1.49–1.66 Å
   H: 1 O at 1.03 Å
   O: 1 to 2 P at 1.49–1.66 Å, 0 to 2 Mn at 2.06–2.29 Å, 0 to 1 H at 1.03 Å, 0 to 1 Li at 1.98–2.16 Å
3) P-1, 125.9 Å³ per formula unit, energy above the lowest 0 meV/atom; a = 6.404 Å, b = 6.462 Å, c = 6.550 Å, α = 69.5 °, β = 87.4 °, γ = 82.7 °
   Li: 5 O at 1.98–2.47 Å
   Mn: 6 O at 2.08–2.22 Å
   P: 4 O at 1.49–1.64 Å
   H: 1 O at 1.01 Å
   O: 0 to 1 H at 1.01 Å, 1 to 2 P at 1.49–1.64 Å, 0 to 2 Li at 1.98–2.47 Å, 0 to 2 Mn at 2.08–2.22 Å
4) P-1, 131.6 Å³ per formula unit, energy above the lowest 27 meV/atom; a = 6.196 Å, b = 6.396 Å, c = 7.341 Å, α = 98.8 °, β = 96.3 °, γ = 111.5 °
   Li: 5 O at 1.93–2.43 Å
   Mn: 6 O at 2.11–2.48 Å
   P: 4 O at 1.50–1.59 Å
   H: 1 O at 1.02 Å
   O: 1 to 2 P at 1.50–1.59 Å, 0 to 2 Mn at 2.11–2.48 Å, 0 to 2 Li at 1.93–2.43 Å, 0 to 1 H at 1.02 Å